## Relaxed crystal structures (computed, machine-learned potential, ±0.05 eV/atom)

CaCdPb
Space group P-62m (No. 189), 9 atoms in the conventional cell
Cell: a = 7.695 Å, c = 4.707 Å
Ca ×3 at 0.0000 0.5754 0.5000; neighbours 5 Pb at 3.27–3.29 Å, 6 Cd at 3.44–3.69 Å, 4 Ca at 3.98 Å
Cd ×3 at 0.2494 0.0000 0.0000; neighbours 4 Pb at 2.94–3.04 Å, 2 Cd at 3.32 Å, 6 Ca at 3.44–3.69 Å
Pb ×1 at 0.0000 0.0000 0.5000; neighbours 6 Cd at 3.04 Å, 3 Ca at 3.27 Å
Pb ×2 at 0.6667 0.3333 0.0000; neighbours 3 Cd at 2.94 Å, 6 Ca at 3.29 Å
Volume 80.5 Å³ per formula unit, formation energy -0.473 eV/atom

---

Li3V2P3O12
Space group P1 (No. 1), 80 atoms in the conventional cell
Cell: a = 9.605 Å, b = 9.652 Å, c = 9.685 Å, α = 86.30 °, β = 86.17 °, γ = 86.20 °
Li: neighbours 3 to 4 O at 1.83–2.48 Å
V: neighbours 6 O at 1.91–2.09 Å, 1 to 3 V at 2.81–2.85 Å
P: neighbours 4 O at 1.50–1.59 Å
O: neighbours 1 P at 1.50–1.59 Å, 0 to 2 V at 1.91–2.09 Å, 0 to 3 Li at 1.83–2.48 Å
Volume 223.1 Å³ per formula unit, formation energy -2.610 eV/atom

---

Na7Sc3NbSi3P3O24
Space group P1 (No. 1), 123 atoms in the conventional cell
Cell: a = 8.983 Å, b = 8.996 Å, c = 21.822 Å, α = 90.00 °, β = 90.29 °, γ = 119.93 °
Na: neighbours 6 to 8 O at 2.31–3.04 Å
Sc: neighbours 6 O at 1.97–2.27 Å
Nb: neighbours 6 O at 1.85–2.14 Å
Si: neighbours 4 O at 1.59–1.72 Å
P: neighbours 4 O at 1.50–1.58 Å
O: neighbours 0 to 1 P at 1.50–1.58 Å, 0 to 1 Sc at 1.97–2.27 Å, 0 to 3 Na at 2.31–3.04 Å, 0 to 1 Si at 1.59–1.72 Å, 0 to 1 Nb at 1.85–2.14 Å
Volume 509.4 Å³ per formula unit, formation energy -2.966 eV/atom

## G2CdPb in Fm-3m (No. 225): G = Ce, Pr, Pm and Yb (±1.2 kcal/mol per atom)

{"compound": "Ce2CdPb", "a (Å)": "7.743", "volume per formula unit (Å³)": "116.0", "energy of formation (kcal/mol)": "-49"}
{"compound": "Pr2CdPb", "a (Å)": "7.675", "volume per formula unit (Å³)": "113.0", "energy of formation (kcal/mol)": "-52"}
{"compound": "Pm2CdPb", "a (Å)": "7.598", "volume per formula unit (Å³)": "109.6", "energy of formation (kcal/mol)": "-51"}
{"compound": "Yb2CdPb", "a (Å)": "7.639", "volume per formula unit (Å³)": "111.4", "energy of formation (kcal/mol)": "-50"}